Ternary oxides from Li2O and oxides of group 5 (calculated, from a machine-learned potential, ±3 kcal/mol)

- V: reaction V2O5 + 3 Li2O → 2 Li3VO4, reaction energy per formula unit formed −61 kcal/mol, change in volume 4.3 %
- Nb: reaction Nb2O5 + 3 Li2O → 2 Li3NbO4, reaction energy per formula unit formed −45 kcal/mol, change in volume −5.1 %
- Ta: reaction Ta2O5 + 3 Li2O → 2 Li3TaO4, reaction energy per formula unit formed −45 kcal/mol, change in volume −4.2 %

* * *

Average Na voltages between lowest structures, 0 K

| composition without Na | step | Na per unit of it | voltage against Na metal (V) | ± (V) |
| --- | --- | --- | --- | --- |
| CuO3 | Na3CuO3 to Na4CuO3 | 3 to 4 | 1.22 | 0.13 |
| Cu3O4 | NaCu3O4 to Na2Cu3O4 | 1 to 2 | 1.98 | 0.13 |
| Cu3Ti3NbO12 | Cu3Ti3NbO12 to NaCu3Ti3NbO12 | 0 to 1 | 4.43 | 0.18 |
| Cu3V4O12 | Cu3V4O12 to Na4Cu15V20O60 | 0 to 0.8 | 3.40 | 0.2 |
| Cu3V4O12 | Na4Cu15V20O60 to NaCu3V4O12 | 0.8 to 1 | 3.27 | 0.7 |
| EuNb2O6 | EuNb2O6 to NaEuNb2O6 | 0 to 1 | 1.28 | 0.14 |
| FeCAsO7 | Na2FeCAsO7 to Na3FeCAsO7 | 2 to 3 | 2.67 | 0.15 |

* * *

Ternary oxides from P2O5 and oxides of group 12 (±18 kJ/mol)

| element | reaction | energy per formula unit of product (kJ/mol) |
| --- | --- | --- |
| Zn | 2 ZnO + P2O5 ⟶ Zn2P2O7 | -278 |
| Cd | 2 CdO + P2O5 ⟶ Cd2P2O7 | -349 |
| Hg | 2 HgO + P2O5 ⟶ Hg2P2O7 | -220 |